Polymorphs of MgHg4Cr4H4O18 (calculated, ±7 meV/atom)

A) P-1, 412.5 Å³ per formula unit, relative energy 2 meV/atom
   Mg: 6 O at 2.05–2.10 Å
   Cr: 4 O at 1.59–1.83 Å
   Hg: 4 to 6 O at 2.00–2.77 Å
   H: 1 O at 0.97 Å
   O: 0 to 1 Cr at 1.59–1.83 Å, 0 to 2 Hg at 2.00–2.77 Å, 0 to 1 Mg at 2.05–2.10 Å, 0 to 2 H at 0.97 Å

B) P1, 393.1 Å³ per formula unit, relative energy 0 meV/atom
   Mg: 6 O at 2.03–2.16 Å
   Cr: 4 O at 1.59–1.84 Å
   Hg: 2 to 5 O at 2.00–2.78 Å
   H: 1 O at 0.97 Å
   O: 0 to 1 Cr at 1.59–1.84 Å, 0 to 2 Hg at 2.00–2.78 Å, 0 to 1 Mg at 2.03–2.16 Å, 0 to 2 H at 0.97 Å

C) P1, 392.7 Å³ per formula unit, relative energy 26 meV/atom
   Mg: 5 O at 1.98–2.07 Å
   Cr: 4 O at 1.60–1.80 Å
   Hg: 4 to 7 O at 2.02–2.76 Å
   H: 1 O at 0.97 Å
   O: 0 to 1 Cr at 1.60–1.80 Å, 0 to 2 Hg at 2.02–2.76 Å, 0 to 1 Mg at 1.98–2.07 Å, 0 to 2 H at 0.97 Å

D) P1, 405.3 Å³ per formula unit, relative energy 23 meV/atom
   Mg: 5 O at 1.97–2.09 Å
   Cr: 4 O at 1.59–1.85 Å
   Hg: 3 to 5 O at 2.01–2.69 Å
   H: 1 O at 0.97–0.98 Å
   O: 0 to 1 Cr at 1.59–1.85 Å, 0 to 2 Hg at 2.01–2.69 Å, 0 to 1 Mg at 1.97–2.09 Å, 0 to 2 H at 0.97–0.98 Å

E) C2, 416.0 Å³ per formula unit, relative energy 27 meV/atom
   Mg: 5 O at 1.95–2.13 Å
   Cr: 4 O at 1.60–1.86 Å
   Hg: 4 to 7 O at 2.01–2.75 Å
   H: 1 O at 0.97 Å
   O: 0 to 1 Cr at 1.60–1.86 Å, 0 to 1 Mg at 1.95–2.13 Å, 0 to 2 Hg at 2.01–2.75 Å, 0 to 2 H at 0.97 Å

* * *

Polymorphs of MgHg8W8O28 (±30 kJ/mol)

A) P-1, 643.8 Å³ per formula unit, relative energy 0.0 kJ/mol; a = 7.245 Å, b = 7.284 Å, c = 14.414 Å, α = 75.6 °, β = 76.4 °, γ = 61.9 °
   Mg: 4 O at 1.97 Å
   Hg: 1 to 2 O at 2.11–2.74 Å, 1 Hg at 2.53–2.55 Å
   W: 6 O at 1.72–2.25 Å
   O: 1 to 2 W at 1.72–2.25 Å, 0 to 1 Hg at 2.11–2.74 Å, 0 to 1 Mg at 1.97 Å

B) P1, 645.9 Å³ per formula unit, relative energy 103.2 kJ/mol; a = 7.217 Å, b = 7.263 Å, c = 14.436 Å, α = 90.2 °, β = 104.2 °, γ = 117.3 °
   Mg: 5 O at 1.98–2.46 Å
   Hg: 1 to 2 O at 2.08–2.72 Å, 1 Hg at 2.52–2.56 Å
   W: 6 O at 1.71–2.34 Å
   O: 1 to 2 W at 1.71–2.34 Å, 0 to 1 Mg at 1.98–2.46 Å, 0 to 2 Hg at 2.08–2.72 Å